Median bond lengths in relaxed crystals (calculated)

bond     neighbours  average length, median (Å)  average length, middle 80% (Å)  crystals  example
C(II)–N  1           1.17                        1.16–1.18                       15        NaCN

- Cr(II)–F: neighbours 4, average length, median 1.97 Å, average length, middle 80% 1.95–1.99 Å, crystals 5, example YCrF5
- Cr(II)–F: neighbours 6, average length, median 2.12 Å, average length, middle 80% 2.07–2.14 Å, crystals 6, example AlCrF5

bond: Fe(II)–F, Fe(II)–F, Fe(II)–F
neighbours: 5, 6, 7
average length, median (Å): 2.06, 2.06, 2.12
average length, middle 80% (Å): 2.00–2.09, 2.05–2.10, 2.10–2.19
crystals: 6, 93, 5
example: Li2Fe4OF8, Li2FeF4, Li2FeF4

bond	neighbours	average length, median (Å)	average length, middle 80% (Å)	crystals	example
Ga–Br	4	2.33	2.32–2.36	19	NaGaBr4
Ga–Br	6	2.51	2.50–2.58	27	K2NaGaBr6